Relaxed crystal structures (computed, machine-learned potential, ±5 kJ/mol per atom)

### Y6FeBi2
Space group P-62m (No. 189), 9 atoms in the conventional cell
Cell: a = 8.234 Å, c = 4.196 Å
Y ×3 at 0.2355 0.0000 0.5000; neighbours 2 Fe at 2.86 Å, 2 Bi at 3.22 Å, 10 Y at 3.36–4.20 Å
Y ×3 at 0.6036 0.0000 0.0000; neighbours 1 Fe at 3.26 Å, 4 Bi at 3.28 Å, 12 Y at 3.53–4.37 Å
Fe ×1 at 0.0000 0.0000 0.0000; neighbours 9 Y at 2.86–3.26 Å
Bi ×2 at 0.3333 0.6667 0.5000; neighbours 9 Y at 3.22–3.28 Å
Volume 246.4 Å³ per formula unit, formation energy -482 kJ/mol

### Ga3Bi
Space group Pm-3m (No. 221), 4 atoms in the conventional cell
Cell: a = 4.477 Å
Ga ×3 at 0.5000 0.0000 0.0000; neighbours 4 Bi at 3.17 Å
Bi ×1 at 0.5000 0.5000 0.5000; neighbours 12 Ga at 3.17 Å
Volume 89.7 Å³ per formula unit, formation energy 45 kJ/mol

### In2GaBiS6
Space group P2_1/m (No. 11), 20 atoms in the conventional cell
Cell: a = 11.115 Å, b = 3.782 Å, c = 12.215 Å, β = 116.75 °
In ×2 at 0.7593 0.2500 0.2232; neighbours 6 S at 2.52–2.70 Å
In ×2 at 0.4502 0.7500 0.3573; neighbours 6 S at 2.57–2.71 Å
Ga ×2 at 0.3338 0.2500 0.0943; neighbours 4 S at 2.24–2.33 Å
Bi ×2 at 0.0917 0.7500 0.3852; neighbours 7 S at 2.64–3.22 Å
S ×2 at 0.4575 0.7500 0.7323; neighbours 1 Ga at 2.33 Å, 3 In at 2.61–2.70 Å
S ×2 at 0.3439 0.2500 0.4305; neighbours 3 In at 2.57–2.59 Å, 2 Bi at 3.22 Å
S ×2 at 0.8594 0.7500 0.3948; neighbours 3 Bi at 2.64–3.13 Å, 2 In at 2.67 Å
S ×2 at 0.7623 0.2500 0.8687; neighbours 2 Ga at 2.31 Å, 1 In at 2.71 Å
S ×2 at 0.6404 0.7500 0.0776; neighbours 1 Ga at 2.24 Å, 2 In at 2.52 Å
S ×2 at 0.9885 0.2500 0.2170; neighbours 1 In at 2.58 Å, 2 Bi at 2.64 Å
Volume 229.2 Å³ per formula unit, formation energy -648 kJ/mol

### Mg14GaBi
Space group Amm2 (No. 38), 32 atoms in the conventional cell
Cell: a = 10.293 Å, b = 6.447 Å, c = 10.942 Å
Mg ×2 at 0.0000 0.5000 0.6650; neighbours 12 Mg at 3.16–3.22 Å
Mg ×2 at 0.0000 0.0000 0.6641; neighbours 12 Mg at 3.15–3.22 Å
Mg ×4 at 0.5000 0.2495 0.9156; neighbours 2 Ga at 3.14–3.21 Å, 8 Mg at 3.14–3.23 Å, 2 Bi at 3.15–3.20 Å
Mg ×4 at 0.0000 0.2517 0.9157; neighbours 12 Mg at 3.13–3.25 Å
Mg ×8 at 0.2518 0.2441 0.0833; neighbours 10 Mg at 3.13–3.30 Å, 1 Ga at 3.15 Å, 1 Bi at 3.18 Å
Mg ×4 at 0.2537 0.5000 0.8329; neighbours 1 Ga at 3.10 Å, 11 Mg at 3.14–3.22 Å
Mg ×4 at 0.2454 0.0000 0.8357; neighbours 11 Mg at 3.13–3.22 Å, 1 Bi at 3.20 Å
Ga ×2 at 0.5000 0.5000 0.6698; neighbours 10 Mg at 3.10–3.21 Å, 2 Bi at 3.22 Å
Bi ×2 at 0.5000 0.0000 0.6684; neighbours 10 Mg at 3.15–3.20 Å, 2 Ga at 3.22 Å
Volume 363.0 Å³ per formula unit, formation energy -36 kJ/mol